# Crystal structures of Fe4OF7 (calculated, machine-learned potential, ±7 meV/atom)

1) Cc, 140.3 Å³ per formula unit, relative energy 12 meV/atom; a = 6.406 Å, b = 18.754 Å, c = 5.662 Å, β = 124.4 °
   Fe: 0 to 1 O at 1.80–2.03 Å, 5 to 6 F at 1.96–2.20 Å
   O: 3 Fe at 1.80–2.03 Å
   F: 3 Fe at 1.96–2.20 Å

2) Cm, 140.1 Å³ per formula unit, relative energy 0 meV/atom; a = 14.340 Å, b = 6.705 Å, c = 6.536 Å, β = 116.9 °
   Fe: 0 to 2 O at 1.81–2.03 Å, 4 to 6 F at 1.98–2.20 Å
   O: 3 Fe at 1.81–2.03 Å
   F: 3 Fe at 1.98–2.20 Å

3) Cm, 141.7 Å³ per formula unit, relative energy 14 meV/atom; a = 9.422 Å, b = 6.339 Å, c = 4.747 Å, β = 91.9 °
   Fe: 0 to 1 O at 1.81–1.97 Å, 5 to 6 F at 1.93–2.20 Å
   O: 3 Fe at 1.81–1.97 Å
   F: 3 Fe at 1.93–2.20 Å

# Relaxed crystal structure (±0.03 eV per atom)

Li4Fe7O2F14
Space group P1 (No. 1), 27 atoms in the conventional cell
Cell: a = 5.970 Å, b = 6.002 Å, c = 10.487 Å, α = 92.85 °, β = 104.54 °, γ = 117.99 °
Li ×1 at 0.6370 0.3529 0.4426; neighbours 3 F at 1.89–1.95 Å, 1 O at 1.93 Å
Li ×1 at 0.3834 0.1711 0.0561; neighbours 4 F at 1.88–2.08 Å
Li ×1 at 0.6254 0.8213 0.9474; neighbours 1 O at 1.90 Å, 3 F at 1.91–1.95 Å
Li ×1 at 0.3754 0.6686 0.5639; neighbours 4 F at 1.88–2.12 Å
Fe ×1 at 0.0031 0.4770 0.9880; neighbours 6 F at 1.95–2.14 Å
Fe ×1 at 0.5214 0.7508 0.2486; neighbours 2 O at 1.94–2.04 Å, 4 F at 2.09–2.24 Å
Fe ×1 at 0.9882 0.2304 0.2419; neighbours 1 O at 1.90 Å, 5 F at 2.08–2.16 Å
Fe ×1 at 0.9820 0.9985 0.5048; neighbours 1 O at 1.93 Å, 5 F at 1.99–2.27 Å
Fe ×1 at 0.9970 0.7543 0.7501; neighbours 6 F at 1.99–2.12 Å
Fe ×1 at 0.9795 0.7511 0.2528; neighbours 2 O at 1.94–2.08 Å, 4 F at 2.11–2.19 Å
Fe ×1 at 0.4991 0.2465 0.7484; neighbours 6 F at 1.98–2.14 Å
O ×1 at 0.7797 0.6735 0.3797; neighbours 3 Fe at 1.93–2.04 Å, 1 Li at 1.93 Å
O ×1 at 0.7536 0.8914 0.1385; neighbours 3 Fe at 1.90–2.08 Å, 1 Li at 1.90 Å
F ×1 at 0.2499 0.3724 0.1195; neighbours 1 Li at 1.90 Å, 3 Fe at 2.10–2.18 Å
F ×1 at 0.7348 0.3856 0.6353; neighbours 1 Li at 1.93 Å, 2 Fe at 1.98–2.08 Å
F ×1 at 0.2203 0.8298 0.1262; neighbours 1 Li at 2.08 Å, 3 Fe at 2.11–2.19 Å
F ×1 at 0.2475 0.8764 0.6280; neighbours 1 Li at 1.91 Å, 3 Fe at 2.10–2.21 Å
F ×1 at 0.7507 0.8513 0.6340; neighbours 1 Li at 1.88 Å, 2 Fe at 1.99–2.11 Å
F ×1 at 0.7688 0.3839 0.1206; neighbours 1 Li at 1.94 Å, 3 Fe at 2.13–2.14 Å
F ×1 at 0.7606 0.1436 0.3804; neighbours 1 Li at 1.89 Å, 3 Fe at 2.13–2.24 Å
F ×1 at 0.2501 0.1370 0.3731; neighbours 1 Li at 1.95 Å, 3 Fe at 2.11–2.27 Å
F ×1 at 0.2415 0.6591 0.8770; neighbours 1 Li at 1.93 Å, 2 Fe at 2.02 Å
F ×1 at 0.7397 0.1341 0.8806; neighbours 1 Li at 1.91 Å, 2 Fe at 1.95–2.11 Å
F ×1 at 0.2463 0.3460 0.6166; neighbours 1 Li at 1.89 Å, 2 Fe at 1.99–2.10 Å
F ×1 at 0.2692 0.1231 0.8679; neighbours 1 Li at 1.88 Å, 2 Fe at 2.00–2.10 Å
F ×1 at 0.2391 0.6044 0.3509; neighbours 3 Fe at 2.08–2.19 Å, 1 Li at 2.12 Å
F ×1 at 0.7568 0.6156 0.8773; neighbours 1 Li at 1.95 Å, 3 Fe at 2.12–2.14 Å
Volume 315.0 Å³ per formula unit, formation energy -65.73 eV per formula unit

# Crystal structures of NaFeF3 (±3 kJ/mol)

a) Pnma, 59.5 Å³ per formula unit, relative energy 0.0 kJ/mol; a = 5.601 Å, b = 7.867 Å, c = 5.406 Å
   Na (0.557, 0.750, 0.484): 8 F at 2.25–2.82 Å
   Fe (0.000, 0.500, 0.500): 6 F at 2.00–2.10 Å
   F (0.948, 0.750, 0.616): 2 Fe at 2.08 Å, 2 Na at 2.25–2.30 Å
   F (0.794, 0.562, 0.189): 2 Fe at 2.00–2.10 Å, 3 Na at 2.29–2.82 Å

b) Cmcm, 57.8 Å³ per formula unit, relative energy 5.6 kJ/mol; a = 3.113 Å, b = 10.096 Å, c = 7.361 Å
   Na (0.500, 0.249, 0.750): 8 F at 2.29–2.57 Å
   Fe (0.000, 0.000, 0.000): 6 F at 2.02–2.08 Å
   F (0.000, 0.083, 0.750): 2 Fe at 2.02 Å, 2 Na at 2.29 Å
   F (0.500, 0.130, 0.059): 2 Fe at 2.08 Å, 3 Na at 2.43–2.57 Å

# Crystal structures of LiFe8O8F8 (±7 meV/atom)

A) P1, 265.1 Å³ per formula unit, energy above the lowest 0 meV/atom; a = 3.009 Å, b = 9.336 Å, c = 9.435 Å, α = 89.4 °, β = 90.0 °, γ = 90.0 °
   Li: 1 F at 1.79 Å, 5 O at 1.86–2.25 Å
   Fe: 0 to 6 O at 1.84–2.13 Å, 0 to 6 F at 2.03–2.30 Å
   O: 3 Fe at 1.84–2.13 Å, 0 to 2 Li at 1.86–2.25 Å
   F: 3 Fe at 2.03–2.30 Å, 0 to 1 Li at 1.79 Å

B) P1, 267.1 Å³ per formula unit, energy above the lowest 22 meV/atom; a = 4.705 Å, b = 4.754 Å, c = 11.941 Å, α = 90.6 °, β = 90.2 °, γ = 90.0 °
   Li: 2 F at 1.77–1.89 Å, 2 O at 1.86–1.90 Å
   Fe: 3 O at 1.85–2.01 Å, 3 F at 2.01–2.24 Å
   O: 3 Fe at 1.85–2.01 Å, 0 to 1 Li at 1.86–1.90 Å
   F: 0 to 1 Li at 1.77–1.89 Å, 3 Fe at 2.01–2.24 Å

C) Pm, 264.4 Å³ per formula unit, energy above the lowest 12 meV/atom; a = 9.291 Å, b = 3.014 Å, c = 9.443 Å, β = 90.1 °
   Li: 6 O at 1.83–2.29 Å
   Fe: 0 to 6 O at 1.85–2.14 Å, 0 to 6 F at 2.01–2.14 Å
   O: 3 Fe at 1.85–2.14 Å, 0 to 2 Li at 1.83–2.29 Å
   F: 3 Fe at 2.01–2.14 Å

# Mixtures of solids and their lowest-energy products at 0 K

FeF3 + ThF4: no products of lower energy found
ScF3 + HgF2: no products of lower energy found
SbF5 + RhF3: no products of lower energy found
3 PtS2 + 4 Ac → 3 Pt + 2 Ac2S3   −21.53 ± 1.1 eV
Bi2S3 + 3 Mg → 2 Bi + 3 MgS   −8.98 ± 0.3 eV
PtI2 + 2 Hg → HgI2 + PtHg   −0.96 ± 0.1 eV
3 Tl2S + 2 Ce → 6 Tl + Ce2S3   −9.71 ± 0.4 eV
B2S3 + In2S3: no products of lower energy found

# LiMF6 in R-3 (No. 148): M = Ta, Os, Ir, Pt and Au (±0.7 kcal/mol per atom)

compound,a (Å),c (Å),M–F distance (Å),formation energy (kcal/mol)
LiTaF6,5.163,13.563,1.90,-626
LiOsF6,5.015,13.483,1.88,-403
LiIrF6,4.955,13.551,1.88,-356
LiPtF6,4.934,13.537,1.88,-313
LiAuF6,4.931,13.541,1.89,-270

# Li2GOF3 in P4_1 (No. 76): G = V, Mn, Fe and Co (±3 kJ/mol per atom)

compound: Li2VOF3, Li2MnOF3, Li2FeOF3, Li2CoOF3
a (Å): 5.853, 5.918, 5.830, 5.781
c (Å): 8.331, 8.062, 8.347, 8.433
G–O distance (Å): 1.84, 1.85, 1.84, 1.77
energy of formation (kJ/mol): -2017, -1891, -1802, -1647

# Mixtures of solids and their lowest-energy products at 0 K

4 LiF + 8 GeF2 -> 3 Ge + Ge3F8 + 2 Li2GeF6   -58 ± 15 kcal/mol
ZnO + Y2O3: no products of lower energy found
In2S3 + 2 Eu -> In + 2 EuS + InS   -174 ± 6 kcal/mol
YCl3 + AuCl3: no products of lower energy found
BeCl2 + Hg: no products of lower energy found
FeCl3 + PCl5 -> FePCl8   -11 ± 1.7 kcal/mol
IrF3 + CF4: no products of lower energy found
Au2O3 + CdO: no products of lower energy found
YbCl3 + TiCl4: no products of lower energy found
ThO2 + Re: no products of lower energy found